# Crystal structure (calculated, machine-learned potential, ±1.2 kcal/mol per atom)

### SmAu
Space group Pnma (No. 62), 8 atoms in the conventional cell
Cell: a = 7.221 Å, b = 4.674 Å, c = 5.785 Å
Sm ×4 at 0.1823 0.2500 0.8546
Au ×4 at 0.0405 0.2500 0.3497
Volume 48.8 Å³ per formula unit, formation energy -37 kcal/mol